Relaxed crystal structures (calculated, from a machine-learned potential, ±0.7 kcal/mol per atom)

### MgCo4O9
Space group P2/c (No. 13), 28 atoms in the conventional cell
Cell: a = 8.073 Å, b = 4.946 Å, c = 11.211 Å, β = 133.46 °
Mg ×2 at 0.5000 0.2306 0.2500
Co ×4 at 0.8899 0.5691 0.5499
Co ×4 at 0.3282 0.3292 0.8464
O ×2 at 0.0000 0.4408 0.7500
O ×4 at 0.6264 0.0206 0.6897
O ×4 at 0.1295 0.1046 0.4482
O ×4 at 0.3891 0.4466 0.0428
O ×4 at 0.1884 0.4675 0.1403
Volume 162.5 Å³ per formula unit, formation energy -317 kcal/mol

### MgCo4O8
Space group Cm (No. 8), 26 atoms in the conventional cell
Cell: a = 14.814 Å, b = 2.810 Å, c = 7.525 Å, β = 120.07 °
Mg ×2 at 0.6407 0.0000 0.5815
Co ×2 at 0.7842 0.5000 0.4798
Co ×2 at 0.5246 0.5000 0.8397
Co ×2 at 0.5421 0.0000 0.1731
Co ×2 at 0.4474 0.5000 0.4549
O ×2 at 0.4689 0.0000 0.3225
O ×2 at 0.6328 0.5000 0.3546
O ×2 at 0.5859 0.5000 0.6742
O ×2 at 0.7828 0.0000 0.6385
O ×2 at 0.8010 0.0000 0.3330
O ×2 at 0.6001 0.0000 0.0065
O ×2 at 0.4324 0.0000 0.6243
O ×2 at 0.4648 0.5000 0.0045
Volume 135.5 Å³ per formula unit, formation energy -386 kcal/mol

### MgCo8O16
Space group P1 (No. 1), 25 atoms in the conventional cell
Cell: a = 2.806 Å, b = 2.806 Å, c = 35.121 Å, α = 87.80 °, β = 87.71 °, γ = 60.00 °
Mg ×1 at 0.0868 0.1179 0.6885
Co ×1 at 0.9900 0.0198 0.0034
Co ×1 at 0.1118 0.1393 0.6166
Co ×1 at 0.3618 0.3973 0.8808
Co ×1 at 0.2516 0.2511 0.2488
Co ×1 at 0.4866 0.4994 0.4941
Co ×1 at 0.7295 0.7635 0.7582
Co ×1 at 0.6240 0.6345 0.1260
Co ×1 at 0.8711 0.8705 0.3714
O ×1 at 0.8107 0.8247 0.5206
O ×1 at 0.9664 0.9761 0.0995
O ×1 at 0.0539 0.0890 0.7839
O ×1 at 0.4083 0.4409 0.7228
O ×1 at 0.6658 0.6946 0.9769
O ×1 at 0.2136 0.2121 0.3449
O ×1 at 0.5286 0.5290 0.3979
O ×1 at 0.4540 0.4805 0.5910
O ×1 at 0.7659 0.7952 0.6528
O ×1 at 0.7043 0.7388 0.8542
O ×1 at 0.3142 0.3449 0.0300
O ×1 at 0.9274 0.9260 0.2223
O ×1 at 0.5757 0.5763 0.2753
O ×1 at 0.0193 0.0559 0.9073
O ×1 at 0.1625 0.1742 0.4676
O ×1 at 0.2815 0.2930 0.1526
Volume 239.3 Å³ per formula unit, formation energy -628 kcal/mol

### Mg7Co17O32
Space group C2/m (No. 12), 112 atoms in the conventional cell
Cell: a = 9.965 Å, b = 5.742 Å, c = 19.077 Å, β = 100.37 °
Mg ×4 at 0.8750 0.5000 0.1254
Mg ×4 at 0.2505 0.0000 0.2514
Mg ×2 at 0.0000 0.5000 0.0000
Mg ×4 at 0.1253 0.0000 0.3763
Co ×4 at 0.9000 0.0000 0.2173
Co ×4 at 0.8506 0.0000 0.0336
Co ×4 at 0.1005 0.5000 0.2836
Co ×8 at 0.1252 0.7502 0.1254
Co ×8 at 0.6236 0.7490 0.6238
Co ×4 at 0.1514 0.5000 0.4687
Co ×2 at 0.0000 0.0000 0.5000
O ×8 at 0.9496 0.2588 0.0667
O ×8 at 0.3007 0.2409 0.1843
O ×4 at 0.0689 0.0000 0.1818
O ×4 at 0.1809 0.0000 0.0689
O ×4 at 0.8182 0.5000 0.9309
O ×4 at 0.0694 0.5000 0.1817
O ×4 at 0.0663 0.5000 0.6796
O ×4 at 0.6803 0.0000 0.5702
O ×4 at 0.6717 0.5000 0.5651
O ×4 at 0.0678 0.0000 0.6807
O ×8 at 0.9517 0.7706 0.5624
O ×8 at 0.8002 0.7573 0.6818
Volume 536.9 Å³ per formula unit, formation energy -2191 kcal/mol

### MgCo4O8
Space group R-3m (No. 166), 39 atoms in the conventional cell
Cell: a = 5.670 Å, c = 13.392 Å
Mg ×3 at 0.0000 0.0000 0.0000
Co ×3 at 0.6667 0.3333 0.8333
Co ×9 at 0.8333 0.1667 0.6667
O ×18 at 0.8185 0.6370 0.9223
O ×6 at 0.6667 0.3333 0.0683
Volume 124.3 Å³ per formula unit, formation energy -417 kcal/mol

### Mg3CoO4
Space group Pm-3m (No. 221), 8 atoms in the conventional cell
Cell: a = 4.202 Å
Mg ×3 at 0.0000 0.5000 0.5000
Co ×1 at 0.0000 0.0000 0.0000
O ×3 at 0.5000 0.0000 0.0000
O ×1 at 0.5000 0.5000 0.5000
Volume 74.2 Å³ per formula unit, formation energy -489 kcal/mol

### MgCoO2
Space group R3m (No. 160), 12 atoms in the conventional cell
Cell: a = 2.932 Å, c = 15.396 Å
Mg ×3 at 0.6667 0.3333 0.1647
Co ×3 at 0.6667 0.3333 0.3343
O ×3 at 0.3333 0.6667 0.0836
O ×3 at 0.3333 0.6667 0.2507
Volume 38.2 Å³ per formula unit, formation energy -183 kcal/mol

### MgCo4O8
Space group Cm (No. 8), 26 atoms in the conventional cell
Cell: a = 12.212 Å, b = 2.812 Å, c = 8.350 Å, β = 125.79 °
Mg ×2 at 0.8957 0.5000 0.8767
Co ×2 at 0.6200 0.0000 0.4315
Co ×2 at 0.6388 0.5000 0.8036
Co ×2 at 0.3287 0.5000 0.1509
Co ×2 at 0.3494 0.0000 0.5136
O ×2 at 0.3748 0.5000 0.3980
O ×2 at 0.4479 0.0000 0.1922
O ×2 at 0.5222 0.0000 0.7586
O ×2 at 0.5906 0.5000 0.5480
O ×2 at 0.1619 0.0000 0.3281
O ×2 at 0.7736 0.0000 0.8895
O ×2 at 0.3144 0.5000 0.6348
O ×2 at 0.2044 0.0000 0.0658
Volume 116.3 Å³ per formula unit, formation energy -408 kcal/mol